## Crystal structures (computed, ±5 kJ/mol per atom)

### LaFe5H2
Space group Cmmm (No. 65), 16 atoms in the conventional cell
Cell: a = 5.182 Å, b = 9.083 Å, c = 4.142 Å
La ×2 at 0.0000 0.5000 0.0000; neighbours 4 H at 2.40 Å, 10 Fe at 2.99–3.32 Å
Fe ×4 at 0.2500 0.2500 0.5000; neighbours 2 H at 1.68 Å, 8 Fe at 2.57–2.61 Å
Fe ×4 at 0.5000 0.3365 0.0000; neighbours 9 Fe at 2.55–3.03 Å, 3 La at 2.99–3.06 Å
Fe ×2 at 0.0000 0.0000 0.5000; neighbours 8 Fe at 2.55–2.61 Å, 4 La at 3.32 Å
H ×4 at 0.0000 0.3670 0.5000; neighbours 2 Fe at 1.68 Å, 2 La at 2.40 Å
Volume 97.5 Å³ per formula unit, formation energy -6 kJ/mol

### Na3TlO6
Space group Cm (No. 8), 20 atoms in the conventional cell
Cell: a = 5.850 Å, b = 3.333 Å, c = 13.455 Å, β = 98.40 °
Na ×2 at 0.0264 0.0000 0.5030; neighbours 6 O at 2.45–2.49 Å
Na ×2 at 0.9552 0.0000 0.2779; neighbours 8 O at 2.31–2.97 Å
Na ×2 at 0.3323 0.5000 0.9144; neighbours 8 O at 2.28–2.94 Å
Tl ×2 at 0.9275 0.5000 0.7093; neighbours 6 O at 2.27–2.31 Å
O ×2 at 0.8206 0.5000 0.3907; neighbours 6 Na at 2.43–2.46 Å
O ×2 at 0.2317 0.5000 0.6187; neighbours 3 Tl at 2.27–2.30 Å, 3 Na at 2.47–2.49 Å
O ×2 at 0.9463 0.5000 0.0951; neighbours 2 O at 1.33 Å, 4 Na at 2.94–2.97 Å
O ×2 at 0.1233 0.0000 0.8010; neighbours 3 Tl at 2.28–2.31 Å, 3 Na at 2.45 Å
O ×2 at 0.5407 0.0000 0.0104; neighbours 1 O at 1.34 Å, 3 Na at 2.28–2.34 Å
O ×2 at 0.5976 0.0000 0.1795; neighbours 1 O at 1.33 Å, 3 Na at 2.31–2.36 Å
Volume 129.8 Å³ per formula unit, formation energy -860 kJ/mol

### K3TlCl6
Space group Fm-3m (No. 225), 40 atoms in the conventional cell
Cell: a = 10.823 Å
K ×8 at 0.7500 0.2500 0.2500; neighbours 12 Cl at 3.83 Å
K ×4 at 0.0000 0.0000 0.5000; neighbours 6 Cl at 2.87 Å
Tl ×4 at 0.5000 0.5000 0.0000; neighbours 6 Cl at 2.54 Å
Cl ×24 at 0.7345 0.0000 0.5000; neighbours 1 Tl at 2.54 Å, 5 K at 2.87–3.83 Å
Volume 316.9 Å³ per formula unit, formation energy -1576 kJ/mol

### H2S
Space group P1 (No. 1), 12 atoms in the conventional cell
Cell: a = 5.432 Å, b = 5.632 Å, c = 5.769 Å, α = 89.24 °, β = 88.47 °, γ = 88.60 °
H ×1 at 0.7105 0.4014 0.0864; neighbours 1 S at 1.34 Å
H ×1 at 0.5719 0.1184 0.2294; neighbours 1 S at 1.34 Å
H ×1 at 0.5977 0.7332 0.5884; neighbours 1 S at 1.34 Å
H ×1 at 0.3645 0.7644 0.0553; neighbours 1 S at 1.34 Å
H ×1 at 0.0711 0.8986 0.2122; neighbours 1 S at 1.34 Å
H ×1 at 0.0993 0.2094 0.9145; neighbours 1 S at 1.34 Å
H ×1 at 0.2056 0.1135 0.6055; neighbours 1 S at 1.34 Å
H ×1 at 0.9063 0.5940 0.6979; neighbours 1 S at 1.34 Å
S ×1 at 0.7512 0.2686 0.2770; neighbours 2 H at 1.34 Å
S ×1 at 0.7654 0.7877 0.7446; neighbours 2 H at 1.34 Å
S ×1 at 0.2339 0.7201 0.2514; neighbours 2 H at 1.34 Å
S ×1 at 0.2808 0.2666 0.7633; neighbours 2 H at 1.34 Å
Volume 44.1 Å³ per formula unit, formation energy -53 kJ/mol